Lowest-energy products of mixtures of solids, 0 K (calculated)

LuF3 + 3 Na → Lu + 3 NaF   -0.47 ± 0.14 eV
GeI4 + TiI4: no products of lower energy found
BeCl2 + UCl6: no products of lower energy found

* * *

LuF3 + AlF3: no products of lower energy found
CCl4 + DyCl3: no products of lower energy found
Lu2Te3 + PtTe2: no products of lower energy found
Zr3N4 + ScN: no products of lower energy found
Sm2Te3 + W: no products of lower energy found
Cr2S3 + CoS ⟶ CoCr2S4   -8 ± 4 kcal/mol
Pr2S3 + Tm ⟶ 2 PrS + TmS   -42 ± 5 kcal/mol
MoO3 + As2O3: no products of lower energy found